# Crystal structure (computed, from a machine-learned potential, ±5 kJ/mol per atom)

CoGe
Space group C2/m (No. 12), 16 atoms in the conventional cell
Cell: a = 11.607 Å, b = 3.746 Å, c = 4.900 Å, β = 99.82 °
Co ×2 at 0.0000 0.0000 0.0000; neighbours 6 Ge at 2.39–2.44 Å, 4 Co at 2.45–2.57 Å
Co ×2 at 0.5000 0.5000 0.5000; neighbours 6 Ge at 2.36–2.43 Å, 4 Co at 2.45–2.58 Å
Co ×4 at 0.6982 0.5000 0.3276; neighbours 7 Ge at 2.38–3.03 Å, 4 Co at 2.57–2.67 Å
Ge ×4 at 0.6840 0.5000 0.8218; neighbours 6 Co at 2.43–2.50 Å, 2 Ge at 2.83 Å
Ge ×4 at 0.9307 0.5000 0.7178; neighbours 7 Co at 2.36–3.03 Å
Volume 26.2 Å³ per formula unit, formation energy -40 kJ/mol